Relaxed crystal structure (calculated, machine-learned potential, ±0.7 kcal/mol per atom)

Rb2TiGe3O9
Space group P-3c1 (No. 165), 90 atoms in the conventional cell
Cell: a = 12.180 Å, c = 10.083 Å
Rb ×12 at 0.0019 0.3373 0.4285; neighbours 11 O at 2.86–3.68 Å
Ti ×4 at 0.3333 0.6667 0.4673; neighbours 6 O at 1.92–1.96 Å
Ti ×2 at 0.0000 0.0000 0.5000; neighbours 6 O at 1.97 Å
Ge ×12 at 0.3326 0.4797 0.2185; neighbours 4 O at 1.71–1.78 Å
Ge ×6 at 0.0000 0.8211 0.2500; neighbours 4 O at 1.73–1.78 Å
O ×12 at 0.8872 0.2116 0.8257; neighbours 2 Ge at 1.78 Å, 3 Rb at 2.86–3.68 Å
O ×12 at 0.2727 0.5156 0.3548; neighbours 1 Ge at 1.71 Å, 1 Ti at 1.96 Å, 2 Rb at 3.00–3.46 Å
O ×12 at 0.6166 0.4301 0.9234; neighbours 1 Ge at 1.72 Å, 1 Ti at 1.92 Å, 2 Rb at 2.99–3.02 Å
O ×6 at 0.0000 0.4705 0.7500; neighbours 2 Ge at 1.77 Å, 4 Rb at 2.96–3.63 Å
O ×12 at 0.0775 0.1494 0.3827; neighbours 1 Ge at 1.73 Å, 1 Ti at 1.97 Å, 2 Rb at 2.90–3.41 Å
Volume 215.9 Å³ per formula unit, formation energy -807 kcal/mol


Relaxed crystal structure (±0.03 eV per atom)

### Rb2ZnGeO4
Space group Pca2_1 (No. 29), 64 atoms in the conventional cell
Cell: a = 11.277 Å, b = 5.610 Å, c = 16.279 Å
Rb ×4 at 0.7374 0.0543 0.8707; neighbours 8 O at 2.90–3.29 Å
Rb ×4 at 0.9847 0.0051 0.7474; neighbours 8 O at 2.76–3.50 Å
Rb ×4 at 0.7608 0.5555 0.5000; neighbours 9 O at 2.83–3.67 Å
Rb ×4 at 0.5183 0.5044 0.6219; neighbours 8 O at 2.78–3.58 Å
Zn ×4 at 0.5066 0.0076 0.4967; neighbours 4 O at 1.96 Å
Zn ×4 at 0.7420 0.5387 0.7481; neighbours 4 O at 1.95–1.97 Å
Ge ×4 at 0.9942 0.5085 0.8732; neighbours 4 O at 1.75 Å
Ge ×4 at 0.7630 0.0372 0.6208; neighbours 4 O at 1.75 Å
O ×4 at 0.8478 0.5678 0.8423; neighbours 1 Ge at 1.76 Å, 1 Zn at 1.95 Å, 4 Rb at 2.85–3.28 Å
O ×4 at 0.7926 0.3203 0.6617; neighbours 1 Ge at 1.75 Å, 1 Zn at 1.95 Å, 4 Rb at 2.80–3.33 Å
O ×4 at 0.1024 0.0848 0.0863; neighbours 1 Ge at 1.76 Å, 1 Zn at 1.96 Å, 4 Rb at 2.78–3.58 Å
O ×4 at 0.0160 0.2091 0.8999; neighbours 1 Ge at 1.75 Å, 1 Zn at 1.96 Å, 4 Rb at 2.76–3.29 Å
O ×4 at 0.2068 0.1503 0.6977; neighbours 1 Ge at 1.75 Å, 1 Zn at 1.97 Å, 5 Rb at 2.76–3.67 Å
O ×4 at 0.5250 0.3186 0.9605; neighbours 1 Ge at 1.75 Å, 1 Zn at 1.96 Å, 4 Rb at 2.83–3.36 Å
O ×4 at 0.6680 0.0659 0.5364; neighbours 1 Ge at 1.75 Å, 1 Zn at 1.96 Å, 4 Rb at 2.90–3.29 Å
O ×4 at 0.5892 0.4221 0.7913; neighbours 1 Ge at 1.75 Å, 1 Zn at 1.97 Å, 4 Rb at 2.76–3.50 Å
Volume 128.7 Å³ per formula unit, formation energy -16.00 eV per formula unit